Lowest-energy products of mixtures of solids, 0 K (calculated)

NaF + Zr: no products of lower energy found

La2Te3 + RuTe2: no products of lower energy found

Reaction energies between solids at 0 K

3 NaF + NdCl3 = 3 NaCl + NdF3
Formation energies (kcal/mol): NaF -138; NdCl3 -248; NaCl -99; NdF3 -406.
ΔE = 3×(-99) + 1×(-406) − 3×(-138) − 1×(-248) = -41 ± 1.7 kcal/mol

K2O + ZnI2 = 2 KI + ZnO
Formation energies (kcal/mol): K2O -84; ZnI2 -52; KI -79; ZnO -84.
ΔE = 2×(-79) + 1×(-84) − 1×(-84) − 1×(-52) = -106 ± 2 kcal/mol

3 Rb2S + 2 GaF3 = 6 RbF + Ga2S3
Formation energies (kcal/mol): Rb2S -83.85; GaF3 -271.30; RbF -133.26; Ga2S3 -100.01.
ΔE = 6×(-133.26) + 1×(-100.01) − 3×(-83.85) − 2×(-271.30) ≈ -105 ± 9 kcal/mol

3 CdI2 + Y2Se3 = 3 CdSe + 2 YI3
Formation energies (kcal/mol): CdI2 -49.1; Y2Se3 -253.3; CdSe -34.7; YI3 -150.9.
ΔE = 3×(-34.7) + 2×(-150.9) − 3×(-49.1) − 1×(-253.3) ≈ -5 ± 10 kcal/mol

3 BeSe + Nd2S3 = 3 BeS + Nd2Se3
Formation energies (kcal/mol): BeSe -49; Nd2S3 -279; BeS -62; Nd2Se3 -254.
ΔE = 3×(-62) + 1×(-254) − 3×(-49) − 1×(-279) = -14 ± 8 kcal/mol

3 Rb2S + 2 LuCl3 = 6 RbCl + Lu2S3
Formation energies (kcal/mol): Rb2S -83.8; LuCl3 -227.8; RbCl -104.2; Lu2S3 -269.6.
ΔE = 6×(-104.2) + 1×(-269.6) − 3×(-83.8) − 2×(-227.8) ≈ -188 ± 9 kcal/mol

Rb2O + BeSe = Rb2Se + BeO
Formation energies (kcal/mol): Rb2O -77; BeSe -49; Rb2Se -86; BeO -146.
ΔE = 1×(-86) + 1×(-146) − 1×(-77) − 1×(-49) = -106 ± 3 kcal/mol

3 LiI + GaCl3 = 3 LiCl + GaI3
Formation energies (kcal/mol): LiI -65; GaCl3 -125; LiCl -98; GaI3 -54.
ΔE = 3×(-98) + 1×(-54) − 3×(-65) − 1×(-125) = -28 ± 1.7 kcal/mol

Lowest-energy products of mixtures of solids, 0 K

2 NaF + ThF4 → Na2ThF6   −49 ± 6 kJ/mol
DyN + Sr3N2: no products of lower energy found
MnF2 + TbF3: no products of lower energy found
2 LaF3 + 9 Mg → 3 MgF2 + 2 Mg3La   −57 ± 30 kJ/mol
2 BiBr3 + 3 RbBr → Rb3Bi2Br9   −70 ± 10 kJ/mol
CsBr + AsBr3: no products of lower energy found

NaF + Li ⟶ Na + LiF   −0.45 ± 0.06 eV
4 GaBr3 + 3 Hf ⟶ 4 Ga + 3 HfBr4   −6.56 ± 0.4 eV

Reaction energies between solids at 0 K

2 NaF + BeCl2 = 2 NaCl + BeF2   -50 ± 1.2 kcal/mol
3 Ag2S + 2 GdN = 2 Ag3N + Gd2S3   59 ± 10 kcal/mol
3 SrTe + Zn3N2 = Sr3N2 + 3 ZnTe   133 ± 9 kcal/mol
3 Li2S + 2 ScN = 2 Li3N + Sc2S3   182 ± 10 kcal/mol

Lowest-energy products of mixtures of solids, 0 K

NaF + Bi: no products of lower energy found

3 TiF4 + 4 La -> 3 Ti + 4 LaF3
Formation energies (kcal/mol): TiF4 -399.7; La 0.0; Ti 0.0; LaF3 -412.2.
ΔE = 3×(0.0) + 4×(-412.2) − 3×(-399.7) − 4×(0.0) ≈ -450 ± 9 kcal/mol

OsCl4 + 4 Ag -> Os + 4 AgCl
Formation energies (kcal/mol): OsCl4 -57.52; Ag 0.00; Os 0.00; AgCl -30.46.
ΔE = 1×(0.00) + 4×(-30.46) − 1×(-57.52) − 4×(0.00) ≈ -64 ± 4 kcal/mol

XeF2 + HgF2: no products of lower energy found

In2S3 + TcS2: no products of lower energy found

3 WCl4 + 4 Dy -> 3 W + 4 DyCl3
Formation energies (kcal/mol): WCl4 -111.6; Dy 0.0; W 0.0; DyCl3 -242.0.
ΔE = 3×(0.0) + 4×(-242.0) − 3×(-111.6) − 4×(0.0) ≈ -633 ± 9 kcal/mol

GeF4 + CoF3: no products of lower energy found

BeCl2 + Bi: no products of lower energy found

Hg2Br2 + LaBr3: no products of lower energy found

3 CO2 + 4 Lu -> 3 C + 2 Lu2O3
Formation energies (kcal/mol): CO2 -102; Lu 0; C 0; Lu2O3 -458.
ΔE = 3×(0) + 2×(-458) − 3×(-102) − 4×(0) = -610 ± 6 kcal/mol

Na3Li3Z2F12, Z = Sc, V, Cr, Fe and Co, space group Ia-3d (No. 230) (±3 kJ/mol per atom)

compound,a (Å),volume per formula unit (Å³),formation energy (kJ/mol)
Na3Li3Sc2F12,12.467,242.2,-6959
Na3Li3V2F12,12.274,231.1,-6151
Na3Li3Cr2F12,12.207,227.4,-6032
Na3Li3Fe2F12,12.261,230.4,-5700
Na3Li3Co2F12,12.039,218.1,-5289

Reaction energies between solids at 0 K

2 NaF + ZnO → Na2O + ZnF2   318 ± 10 kJ/mol
3 BeSe + 2 YN → Be3N2 + Y2Se3   -307 ± 30 kJ/mol
YI3 + LaN → YN + LaI3   -142 ± 20 kJ/mol
Na2Te + CaCl2 → 2 NaCl + CaTe   -69 ± 17 kJ/mol
6 KBr + La2Se3 → 3 K2Se + 2 LaBr3   551 ± 50 kJ/mol
6 CsI + Ga2Te3 → 3 Cs2Te + 2 GaI3   773 ± 50 kJ/mol
Cs2O + 2 AgCl → 2 CsCl + Ag2O   -328 ± 11 kJ/mol
2 LiCl + BaO → Li2O + BaCl2   -93 ± 10 kJ/mol
3 BaF2 + Nd2Te3 → 3 BaTe + 2 NdF3   -142 ± 40 kJ/mol
4 YI3 + 3 ZrS2 → 2 Y2S3 + 3 ZrI4   193 ± 60 kJ/mol

Lowest-energy products of mixtures of solids, 0 K

NaF + Ce: no products of lower energy found
In2O3 + Ni: no products of lower energy found
SiI4 + RbI: no products of lower energy found
PtSe2 + Np2Se5: no products of lower energy found
Ac2O3 + 2 Tm ⟶ 2 Ac + Tm2O3   -1.40 ± 0.14 eV
2 TlBr + Mn ⟶ 2 Tl + MnBr2   -0.55 ± 0.1 eV
Ac2O3 + Tc2O7: no products of lower energy found
3 MoO2 + 4 Tb ⟶ 3 Mo + 2 Tb2O3   -20.26 ± 0.3 eV
ZrF4 + ScF3: no products of lower energy found
B2O3 + Re: no products of lower energy found

Reaction energies between solids at 0 K

2 NaF + SrCl2 ⟶ 2 NaCl + SrF2   -67 ± 5 kJ/mol
2 SrS + ZrI4 ⟶ 2 SrI2 + ZrS2   -182 ± 20 kJ/mol
Ga2O3 + 2 ScN ⟶ 2 GaN + Sc2O3   -263 ± 30 kJ/mol
3 ZnBr2 + 2 NdCl3 ⟶ 3 ZnCl2 + 2 NdBr3   93 ± 12 kJ/mol
3 Li2Te + La2Se3 ⟶ 3 Li2Se + La2Te3   10 ± 40 kJ/mol
ZnCl2 + CdS ⟶ ZnS + CdCl2   -22 ± 11 kJ/mol
Y2Se3 + 2 NdF3 ⟶ 2 YF3 + Nd2Se3   -75 ± 40 kJ/mol
3 MgBr2 + Ca3N2 ⟶ Mg3N2 + 3 CaBr2   -510 ± 50 kJ/mol
3 Cs2S + Lu2O3 ⟶ 3 Cs2O + Lu2S3   855 ± 30 kJ/mol
3 ZnS + 2 ScBr3 ⟶ 3 ZnBr2 + Sc2S3   -2 ± 30 kJ/mol